Bond lengths by coordination number (computed, machine-learned potential)

Fe(II)–O: neighbours 3; average length, median 1.88 Å; average length, middle 80% 1.86–1.91 Å; crystals 24; example Cs2K4Fe2O5. Co(II)–O: neighbours 3; average length, median 1.87 Å; average length, middle 80% 1.85–1.89 Å; crystals 20; example K2Na4Co2O5. Ni(II)–O: neighbours 3; average length, median 1.85 Å; average length, middle 80% 1.83–1.92 Å; crystals 10; example Rb2Ni2O3. Cu(II)–O: neighbours 3; average length, median 1.85 Å; average length, middle 80% 1.84–1.91 Å; crystals 15; example Na2MgCu4O6. Zn(II)–O: neighbours 3; average length, median 1.90 Å; average length, middle 80% 1.89–1.92 Å; crystals 10; example Rb7NaZn2O6.

---

bond      neighbours  average length, median (Å)  average length, middle 80% (Å)  crystals  example
Ti(II)–O  4           2.02                        1.93–2.12                       6         Sr2MgTiO4
V(II)–O   4           2.06                        2.02–2.16                       6         Li6V9P8O32
Cr(II)–O  4           2.03                        1.99–2.07                       74        Li2CrSi2O6
Mn(II)–O  4           2.06                        2.02–2.09                       103       LiMnPO4
Fe(II)–O  4           2.01                        1.97–2.05                       135       LiFePO4
Co(II)–O  4           1.97                        1.94–2.01                       131       Li2Co2Si3O9
Ni(II)–O  4           1.96                        1.89–2.01                       96        Li4SrNiO4
Cu(II)–O  4           1.95                        1.92–1.98                       242       LiCuPO4
Zn(II)–O  4           1.96                        1.94–2.00                       127       Na2Mg3Zn2Si12O30

---

| bond | neighbours | average length, median (Å) | average length, middle 80% (Å) | crystals | example |
| --- | --- | --- | --- | --- | --- |
| Ti(II)–O | 6 | 2.16 | 2.00–2.24 | 50 | CaBe3Ti2Si3O12 |
| V(II)–O | 6 | 2.15 | 2.11–2.20 | 93 | MgVP2O7 |
| Cr(II)–O | 6 | 2.15 | 2.03–2.19 | 24 | Mg6CdCrO8 |
| Mn(II)–O | 6 | 2.20 | 2.15–2.25 | 203 | MnP2O6 |
| Fe(II)–O | 6 | 2.13 | 2.09–2.17 | 161 | LiFeP3O9 |
| Co(II)–O | 6 | 2.11 | 2.08–2.16 | 132 | Co2SiO4 |
| Ni(II)–O | 6 | 2.08 | 2.04–2.12 | 207 | Li2NiSi2O6 |
| Cu(II)–O | 6 | 2.09 | 2.07–2.13 | 27 | Li4Cu7P6O24 |
| Zn(II)–O | 6 | 2.10 | 2.07–2.15 | 70 | Mg3ZnO4 |

---

bond: Sc(III)–O, Ti(III)–O, V(III)–O, Cr(III)–O, Mn(III)–O, Fe(III)–O, Co(III)–O, Ni(III)–O, Cu(III)–O
neighbours: 6, 6, 6, 6, 6, 6, 6, 6, 6
average length, median (Å): 2.10, 2.04, 2.01, 1.98, 2.01, 2.02, 1.94, 1.97, 1.96
average length, middle 80% (Å): 2.07–2.14, 2.00–2.07, 1.99–2.04, 1.96–2.01, 1.92–2.06, 1.99–2.05, 1.90–2.02, 1.90–2.03, 1.92–2.00
crystals: 140, 143, 211, 229, 121, 380, 155, 136, 27
example: Gd3Sc2Ga3O12, Li3Ti2P3O12, Li3VSi6O15, Li4AlCr3O8, SrCa3Mn4O10, MgFe2O4, SrCa3Co4O10, Ni3Al5O12, Ba2Cu3YO8